QO in Fm-3m (No. 225): Q = Be, Ca and Ba (calculated, ±0.03 eV/atom)

compound  a (Å)  volume per formula unit (Å³)  Q–O distance (Å)  formation energy from the elements (eV/atom)
BeO       3.605  11.7                          1.80              -2.666
CaO       4.790  27.5                          2.39              -3.292
BaO       5.511  41.8                          2.76              -2.865


LPd in Cmcm (No. 63): L = La, Ce, Pr, Nd, Sm, Eu, Gd and Tb (±1.2 kcal/mol per atom)

compound	a (Å)	b (Å)	c (Å)	volume per formula unit (Å³)	energy of formation (kcal/mol)
LaPd	3.949	11.022	4.611	50.2	-37
CePd	3.887	10.979	4.536	48.4	-38
PrPd	3.848	10.842	4.558	47.5	-39
NdPd	3.819	10.783	4.545	46.8	-39
SmPd	3.788	10.715	4.495	45.6	-40
EuPd	4.069	11.070	4.443	50.0	-30
GdPd	3.747	10.596	4.507	44.7	-41
TbPd	3.700	10.528	4.506	43.9	-42